# Mixtures of solids and their lowest-energy products at 0 K (computed)

NbCl5 + PmCl3: no products of lower energy found

3 PdSe + 2 Y -> 3 Pd + Y2Se3
Formation energies (eV): PdSe -0.7756; Y 0.0000; Pd 0.0000; Y2Se3 -10.9827.
ΔE = 3×(0.0000) + 1×(-10.9827) − 3×(-0.7756) − 2×(0.0000) ≈ -8.66 ± 0.3 eV

3 H2O + Pr2O3 -> 2 PrH3O3
Formation energies (eV): H2O -3.35; Pr2O3 -18.63; PrH3O3 -14.90.
ΔE = 2×(-14.90) − 3×(-3.35) − 1×(-18.63) = -1.12 ± 0.4 eV

PdO + PuO2: no products of lower energy found